Relaxed crystal structure (computed, machine-learned potential, ±5 kJ/mol per atom)

Sm2Co5Cu5
Space group Pmmm (No. 47), 12 atoms in the conventional cell
Cell: a = 4.038 Å, b = 5.038 Å, c = 8.525 Å
Sm ×1 at 0.5000 0.0000 0.5000
Sm ×1 at 0.5000 0.5000 0.0000
Co ×2 at 0.5000 0.0000 0.8459
Co ×2 at 0.5000 0.5000 0.3407
Co ×1 at 0.0000 0.0000 0.0000
Cu ×1 at 0.0000 0.5000 0.5000
Cu ×4 at 0.0000 0.2505 0.7510
Volume 173.4 Å³ per formula unit, formation energy -45 kJ/mol